# Relaxed crystal structures (computed, from a machine-learned potential, ±3 kJ/mol per atom)

Na13Zr7Si5P7O48
Space group P1 (No. 1), 80 atoms in the conventional cell
Cell: a = 8.827 Å, b = 9.828 Å, c = 14.205 Å, α = 74.53 °, β = 87.11 °, γ = 67.92 °
Na: neighbours 4 to 8 O at 2.13–3.04 Å
Zr: neighbours 6 O at 1.81–2.98 Å
Si: neighbours 4 to 5 O at 1.57–1.81 Å
P: neighbours 3 to 4 O at 1.48–1.66 Å
O: neighbours 0 to 2 P at 1.48–1.66 Å, 0 to 3 Zr at 1.81–2.98 Å, 0 to 3 Na at 2.13–3.04 Å, 0 to 2 Si at 1.57–1.81 Å, 0 to 1 O at 1.48–1.55 Å
Volume 1098.8 Å³ per formula unit, formation energy -20260 kJ/mol

---

Na2Zr2SiP2O12
Space group Cc (No. 9), 228 atoms in the conventional cell
Cell: a = 15.438 Å, b = 8.966 Å, c = 22.398 Å, β = 90.25 °
Na ×4 at 0.1812 0.8253 0.2494
Na ×4 at 0.3448 0.3093 0.5893
Na ×4 at 0.6532 0.3260 0.9213
Na ×4 at 0.5051 0.4885 0.5006
Na ×4 at 0.6740 0.9943 0.8337
Na ×4 at 0.3425 0.0325 0.1672
Zr ×4 at 0.9956 0.0034 0.3543
Zr ×4 at 0.5011 0.4955 0.6464
Zr ×4 at 0.6693 0.9984 0.6870
Zr ×4 at 0.6630 0.9981 0.9789
Zr ×4 at 0.3315 0.0056 0.0203
Zr ×4 at 0.3340 0.9937 0.3130
Si ×4 at 0.3532 0.6568 0.2450
Si ×4 at 0.6643 0.7010 0.5802
Si ×4 at 0.1852 0.1521 0.9116
P ×4 at 0.6450 0.6567 0.2564
P ×4 at 0.4987 0.2138 0.2491
P ×4 at 0.8137 0.1431 0.5839
P ×4 at 0.5191 0.1436 0.5841
P ×4 at 0.4807 0.1486 0.9170
P ×4 at 0.3345 0.7099 0.9211
O ×4 at 0.6009 0.6226 0.3159
O ×4 at 0.5160 0.3175 0.3022
O ×4 at 0.4093 0.5923 0.3005
O ×4 at 0.4007 0.3827 0.6830
O ×4 at 0.4876 0.6913 0.6928
O ×4 at 0.0925 0.9171 0.7056
O ×4 at 0.7643 0.1130 0.6417
O ×4 at 0.6772 0.8150 0.6365
O ×4 at 0.5687 0.0929 0.6392
O ×4 at 0.5695 0.8981 0.0279
O ×4 at 0.6558 0.2027 0.0192
O ×4 at 0.7619 0.9217 0.0316
O ×4 at 0.4332 0.0976 0.9725
O ×4 at 0.3459 0.7897 0.9812
O ×4 at 0.2427 0.0730 0.9643
O ×4 at 0.2345 0.8814 0.3489
O ×4 at 0.3247 0.1744 0.3714
O ×4 at 0.4322 0.9027 0.3611
O ×4 at 0.0930 0.9336 0.4136
O ×4 at 0.4123 0.3917 0.4117
O ×4 at 0.4894 0.6807 0.4177
O ×4 at 0.9010 0.0621 0.5840
O ×4 at 0.5821 0.5927 0.5874
O ×4 at 0.5075 0.3138 0.5845
O ×4 at 0.7558 0.9135 0.7475
O ×4 at 0.5801 0.8827 0.7435
O ×4 at 0.6524 0.1754 0.7493
O ×4 at 0.5729 0.0844 0.9151
O ×4 at 0.7508 0.1173 0.9204
O ×4 at 0.6762 0.8295 0.9195
O ×4 at 0.4289 0.9269 0.0839
O ×4 at 0.2533 0.8973 0.0794
O ×4 at 0.3264 0.1891 0.0781
O ×4 at 0.2350 0.0841 0.2544
O ×4 at 0.4181 0.1197 0.2571
O ×4 at 0.3402 0.8371 0.2476
Volume 258.4 Å³ per formula unit, formation energy -5611 kJ/mol

---

Na20Zr11Si10P8O72
Space group P1 (No. 1), 121 atoms in the conventional cell
Cell: a = 9.003 Å, b = 9.011 Å, c = 22.899 Å, α = 90.27 °, β = 90.06 °, γ = 119.87 °
Na: neighbours 4 to 8 O at 2.15–3.05 Å
Zr: neighbours 6 O at 1.94–2.25 Å
Si: neighbours 4 O at 1.57–1.67 Å
P: neighbours 4 O at 1.49–1.56 Å
O: neighbours 0 to 1 Si at 1.57–1.67 Å, 0 to 1 Zr at 1.94–2.25 Å, 0 to 4 Na at 2.15–3.05 Å, 0 to 1 P at 1.49–1.56 Å
Volume 1610.8 Å³ per formula unit, formation energy -35024 kJ/mol

---

NaSmP4O12
Space group P2_1/c (No. 14), 72 atoms in the conventional cell
Cell: a = 7.164 Å, b = 13.001 Å, c = 12.091 Å, β = 125.80 °
Na ×4 at 0.9351 0.2202 0.9358
Sm ×4 at 0.5375 0.2165 0.0235
P ×4 at 0.0048 0.1013 0.7558
P ×4 at 0.1163 0.1144 0.2364
P ×4 at 0.5740 0.0896 0.3034
P ×4 at 0.3401 0.1288 0.6936
O ×4 at 0.6577 0.1624 0.4180
O ×4 at 0.3223 0.2127 0.6044
O ×4 at 0.6531 0.9775 0.3692
O ×4 at 0.9068 0.1449 0.1016
O ×4 at 0.7982 0.1665 0.7057
O ×4 at 0.3009 0.0793 0.2108
O ×4 at 0.9218 0.9868 0.7072
O ×4 at 0.5237 0.1323 0.8422
O ×4 at 0.2173 0.1905 0.3483
O ×4 at 0.1911 0.1069 0.9047
O ×4 at 0.0940 0.1257 0.6659
O ×4 at 0.6435 0.1087 0.2110
Volume 228.4 Å³ per formula unit, formation energy -4807 kJ/mol

---

Na3SmP2O8
Space group Pca2_1 (No. 29), 112 atoms in the conventional cell
Cell: a = 13.844 Å, b = 5.277 Å, c = 18.385 Å
Na ×4 at 0.2796 0.0019 0.5085
Na ×4 at 0.5490 0.0041 0.8502
Na ×4 at 0.6357 0.0068 0.6718
Na ×4 at 0.7010 0.5145 0.7712
Na ×4 at 0.5290 0.4654 0.6126
Na ×4 at 0.6143 0.5032 0.9515
Sm ×4 at 0.8860 0.0606 0.6983
Sm ×4 at 0.8636 0.4591 0.9246
P ×4 at 0.0208 0.0264 0.5192
P ×4 at 0.2717 0.0060 0.8465
P ×4 at 0.9782 0.5202 0.7760
P ×4 at 0.7703 0.5377 0.6034
O ×4 at 0.6898 0.4219 0.6490
O ×4 at 0.0271 0.2958 0.7371
O ×4 at 0.6153 0.1184 0.5033
O ×4 at 0.7248 0.2156 0.8881
O ×4 at 0.0352 0.3114 0.5022
O ×4 at 0.0610 0.0810 0.9730
O ×4 at 0.5070 0.2333 0.7379
O ×4 at 0.8653 0.3910 0.6156
O ×4 at 0.8684 0.4806 0.7741
O ×4 at 0.8817 0.0285 0.8470
O ×4 at 0.2844 0.1803 0.6247
O ×4 at 0.2374 0.0014 0.7670
O ×4 at 0.5108 0.4738 0.8560
O ×4 at 0.4995 0.0063 0.6010
O ×4 at 0.7417 0.7445 0.8823
O ×4 at 0.7479 0.5309 0.5214
Volume 167.9 Å³ per formula unit, formation energy -3894 kJ/mol

---

NaSn2P3O12
Space group P-1 (No. 2), 36 atoms in the conventional cell
Cell: a = 8.420 Å, b = 8.423 Å, c = 8.920 Å, α = 62.72 °, β = 63.23 °, γ = 60.33 °
Na ×2 at 0.8233 0.5271 0.4567
Sn ×2 at 0.1488 0.6443 0.0659
Sn ×2 at 0.6532 0.1426 0.5544
P ×2 at 0.5273 0.4586 0.7580
P ×2 at 0.7519 0.9642 0.2511
P ×2 at 0.0374 0.2520 0.2534
O ×2 at 0.8940 0.7673 0.2259
O ×2 at 0.5056 0.6549 0.6146
O ×2 at 0.3844 0.4727 0.9354
O ×2 at 0.7322 0.3834 0.7654
O ×2 at 0.1021 0.3993 0.2442
O ×2 at 0.7867 0.1208 0.0795
O ×2 at 0.5090 0.3251 0.7002
O ×2 at 0.2104 0.0249 0.6019
O ×2 at 0.8527 0.2684 0.4092
O ×2 at 0.5495 0.9731 0.3057
O ×2 at 0.9998 0.3065 0.0825
O ×2 at 0.1877 0.0513 0.2835
Volume 233.8 Å³ per formula unit, formation energy -4119 kJ/mol

---

NaSn2P3O12
Space group R-3c (No. 167), 108 atoms in the conventional cell
Cell: a = 8.616 Å, c = 22.111 Å
Na ×6 at 0.6667 0.3333 0.8333
Sn ×12 at 0.3333 0.6667 0.8118
P ×18 at 0.2923 0.0000 0.7500
O ×36 at 0.1661 0.1884 0.9144
O ×36 at 0.5381 0.8530 0.9738
Volume 236.9 Å³ per formula unit, formation energy -4160 kJ/mol

---

NaSn3TaP6O24
Space group P3 (No. 143), 105 atoms in the conventional cell
Cell: a = 8.462 Å, c = 22.510 Å
Na ×1 at 0.6667 0.3333 0.9989
Na ×1 at 0.3333 0.6667 0.8346
Na ×1 at 0.3333 0.6667 0.3323
Ta ×1 at 0.6667 0.3333 0.6500
Ta ×1 at 0.6667 0.3333 0.1458
Ta ×1 at 0.0000 0.0000 0.5195
Sn ×1 at 0.6667 0.3333 0.3551
Sn ×1 at 0.6667 0.3333 0.8569
Sn ×1 at 0.3333 0.6667 0.6847
Sn ×1 at 0.3333 0.6667 0.1884
Sn ×1 at 0.3333 0.6667 0.9813
Sn ×1 at 0.3333 0.6667 0.4768
Sn ×1 at 0.0000 0.0000 0.0197
Sn ×1 at 0.0000 0.0000 0.3093
Sn ×1 at 0.0000 0.0000 0.8106
P ×3 at 0.9575 0.3386 0.2522
P ×3 at 0.9605 0.6233 0.7524
P ×3 at 0.6175 0.6685 0.5831
P ×3 at 0.6195 0.9540 0.0829
P ×3 at 0.2911 0.0020 0.9173
P ×3 at 0.2844 0.2908 0.4123
O ×3 at 0.8883 0.4040 0.3037
O ×3 at 0.8746 0.5244 0.8099
O ×3 at 0.4600 0.2830 0.7009
O ×3 at 0.4820 0.1419 0.1945
O ×3 at 0.5548 0.7446 0.6331
O ×3 at 0.5342 0.8597 0.1409
O ×3 at 0.1099 0.5936 0.0314
O ×3 at 0.1208 0.4941 0.5269
O ×3 at 0.2199 0.0610 0.9698
O ×3 at 0.1835 0.1926 0.4698
O ×3 at 0.7779 0.9290 0.3606
O ×3 at 0.8004 0.8001 0.8590
O ×3 at 0.7422 0.1860 0.4055
O ×3 at 0.6449 0.5042 0.9146
O ×3 at 0.6122 0.4917 0.6021
O ×3 at 0.6807 0.1588 0.0906
O ×3 at 0.4049 0.5282 0.7412
O ×3 at 0.3147 0.8396 0.2463
O ×3 at 0.2648 0.8095 0.9247
O ×3 at 0.3493 0.4938 0.4186
O ×3 at 0.0684 0.8512 0.0713
O ×3 at 0.9925 0.1833 0.5700
O ×3 at 0.9223 0.1456 0.2591
O ×3 at 0.0221 0.8239 0.7561
Volume 465.3 Å³ per formula unit, formation energy -8383 kJ/mol